# Relaxed crystal structures (computed, ±0.05 eV per atom)

BaS5O8
Space group P-1 (No. 2), 28 atoms in the conventional cell
Cell: a = 5.264 Å, b = 10.094 Å, c = 10.945 Å, α = 74.50 °, β = 81.23 °, γ = 89.49 °
Ba ×2; neighbours 11 O at 2.65–3.52 Å
S ×2; neighbours 2 S at 2.04–2.11 Å
S ×2; neighbours 2 S at 2.04 Å
S ×2; neighbours 2 S at 2.04–2.10 Å
S ×2; neighbours 3 O at 1.44–1.46 Å, 1 S at 2.11 Å
S ×2; neighbours 3 O at 1.44–1.46 Å, 1 S at 2.10 Å
O ×2; neighbours 1 S at 1.45 Å, 1 Ba at 2.77 Å
O ×2; neighbours 1 S at 1.46 Å, 2 Ba at 2.74–3.52 Å
O ×2; neighbours 1 S at 1.44 Å, 1 Ba at 2.67 Å
O ×2; neighbours 1 S at 1.45 Å, 1 Ba at 2.77 Å
O ×2; neighbours 1 S at 1.46 Å, 2 Ba at 2.72–3.52 Å
O ×2; neighbours 1 S at 1.44 Å, 1 Ba at 2.65 Å
O ×2; neighbours 2 Ba at 2.95 Å
O ×2; neighbours 1 Ba at 3.14 Å
Volume 276.8 Å³ per formula unit, formation energy -12.71 eV per formula unit

---

Li6V3P8O29
Space group P1 (No. 1), 92 atoms in the conventional cell
Cell: a = 9.584 Å, b = 9.590 Å, c = 13.774 Å, α = 89.61 °, β = 89.84 °, γ = 60.05 °
Li: neighbours 4 to 5 O at 1.88–2.40 Å
V: neighbours 6 O at 1.79–2.02 Å
P: neighbours 4 O at 1.47–1.61 Å
O: neighbours 1 to 2 P at 1.47–1.61 Å, 0 to 2 Li at 1.88–2.40 Å, 0 to 1 V at 1.79–2.02 Å
Volume 548.5 Å³ per formula unit, formation energy -116.58 eV per formula unit

---

ErMo2Co10
Space group Immm (No. 71), 26 atoms in the conventional cell
Cell: a = 4.664 Å, b = 8.388 Å, c = 8.420 Å
Er ×2; neighbours 18 Co at 2.93–3.19 Å, 2 Mo at 3.01 Å, 2 Er at 4.66 Å
Co ×4; neighbours 8 Co at 2.42–2.64 Å, 2 Mo at 2.71 Å, 2 Er at 2.93 Å
Co ×4; neighbours 8 Co at 2.42–2.63 Å, 2 Mo at 2.61 Å, 2 Er at 2.97 Å
Co ×8; neighbours 8 Co at 2.33–2.57 Å, 2 Mo at 2.57 Å, 2 Er at 3.19 Å
Co ×4; neighbours 9 Co at 2.38–2.64 Å, 4 Mo at 2.87 Å, 1 Er at 3.02 Å
Mo ×4; neighbours 1 Mo at 2.37 Å, 12 Co at 2.57–2.87 Å, 1 Er at 3.01 Å
Volume 164.7 Å³ per formula unit, formation energy -0.41 eV per formula unit